Reaction energies between solids at 0 K (calculated, from a machine-learned potential)

Zn3N2 + 2 ScI3 -> 3 ZnI2 + 2 ScN   -108 ± 10 kcal/mol
Sr3N2 + 3 CdF2 -> 3 SrF2 + Cd3N2   -255 ± 11 kcal/mol
3 MgSe + Ca3N2 -> Mg3N2 + 3 CaSe   -117 ± 9 kcal/mol
2 Y2S3 + 3 HfTe2 -> 2 Y2Te3 + 3 HfS2   10 ± 13 kcal/mol
2 KI + Rb2S -> K2S + 2 RbI   -5 ± 4 kcal/mol
LiI + CsF -> LiF + CsI   -34 ± 0.7 kcal/mol
MgSe + SrS -> MgS + SrSe   -5 ± 3 kcal/mol
3 CaCl2 + 2 GdBr3 -> 3 CaBr2 + 2 GdCl3   -5 ± 3 kcal/mol

3 RbF + LaCl3 = 3 RbCl + LaF3
Formation energies (kcal/mol): RbF -133; LaCl3 -257; RbCl -104; LaF3 -412.
ΔE = 3×(-104) + 1×(-412) − 3×(-133) − 1×(-257) = -68 ± 1.7 kcal/mol

Y2Te3 + 2 LuBr3 = 2 YBr3 + Lu2Te3
Formation energies (kcal/mol): Y2Te3 -194.0; LuBr3 -183.6; YBr3 -199.3; Lu2Te3 -181.9.
ΔE = 2×(-199.3) + 1×(-181.9) − 1×(-194.0) − 2×(-183.6) ≈ -19 ± 9 kcal/mol

3 K2Te + 2 YBr3 = 6 KBr + Y2Te3
Formation energies (kcal/mol): K2Te -82.0; YBr3 -199.3; KBr -92.5; Y2Te3 -194.0.
ΔE = 6×(-92.5) + 1×(-194.0) − 3×(-82.0) − 2×(-199.3) ≈ -104 ± 12 kcal/mol

6 KF + Lu2S3 = 3 K2S + 2 LuF3
Formation energies (kcal/mol): KF -135.77; Lu2S3 -269.58; K2S -86.73; LuF3 -402.30.
ΔE = 3×(-86.73) + 2×(-402.30) − 6×(-135.77) − 1×(-269.58) ≈ 19 ± 9 kcal/mol

2 Y2O3 + 3 HfF4 = 4 YF3 + 3 HfO2
Formation energies (kcal/mol): Y2O3 -459.8; HfF4 -463.9; YF3 -414.5; HfO2 -268.2.
ΔE = 4×(-414.5) + 3×(-268.2) − 2×(-459.8) − 3×(-463.9) ≈ -151 ± 10 kcal/mol

Sr3N2 + La2S3 = 3 SrS + 2 LaN
Formation energies (kcal/mol): Sr3N2 -68.3; La2S3 -287.1; SrS -114.6; LaN -65.1.
ΔE = 3×(-114.6) + 2×(-65.1) − 1×(-68.3) − 1×(-287.1) ≈ -119 ± 8 kcal/mol

2 Li3N + Gd2Te3 = 3 Li2Te + 2 GdN
Formation energies (kcal/mol): Li3N -40.1; Gd2Te3 -189.0; Li2Te -83.1; GdN -80.6.
ΔE = 3×(-83.1) + 2×(-80.6) − 2×(-40.1) − 1×(-189.0) ≈ -141 ± 10 kcal/mol

6 AgF + Zn3N2 = 2 Ag3N + 3 ZnF2
Formation energies (kcal/mol): AgF -49; Zn3N2 -6; Ag3N 76; ZnF2 -185.
ΔE = 2×(76) + 3×(-185) − 6×(-49) − 1×(-6) = -103 ± 13 kcal/mol

2 K3N + 3 SrI2 = 6 KI + Sr3N2
Formation energies (kcal/mol): K3N 44; SrI2 -136; KI -79; Sr3N2 -68.
ΔE = 6×(-79) + 1×(-68) − 2×(44) − 3×(-136) = -222 ± 13 kcal/mol

2 NaF + CaBr2 = 2 NaBr + CaF2
Formation energies (kcal/mol): NaF -138; CaBr2 -161; NaBr -85; CaF2 -295.
ΔE = 2×(-85) + 1×(-295) − 2×(-138) − 1×(-161) = -28 ± 1.2 kcal/mol

Ga2Se3 + 2 ScBr3 = 2 GaBr3 + Sc2Se3
Formation energies (kcal/mol): Ga2Se3 −85.6; ScBr3 −169.9; GaBr3 −89.2; Sc2Se3 −227.1.
ΔE = 2×(−89.2) + 1×(−227.1) − 1×(−85.6) − 2×(−169.9) ≈ 20 ± 9 kcal/mol

3 Na2Te + Al2S3 = 3 Na2S + Al2Te3
Formation energies (kcal/mol): Na2Te −76.8; Al2S3 −152.5; Na2S −88.8; Al2Te3 −65.2.
ΔE = 3×(−88.8) + 1×(−65.2) − 3×(−76.8) − 1×(−152.5) ≈ 51 ± 10 kcal/mol

2 GaCl3 + Gd2O3 = Ga2O3 + 2 GdCl3
Formation energies (kcal/mol): GaCl3 −125; Gd2O3 −440; Ga2O3 −263; GdCl3 −243.
ΔE = 1×(−263) + 2×(−243) − 2×(−125) − 1×(−440) = −59 ± 5 kcal/mol

6 CsBr + Sc2S3 = 3 Cs2S + 2 ScBr3
Formation energies (kcal/mol): CsBr −95.6; Sc2S3 −255.4; Cs2S −86.3; ScBr3 −169.9.
ΔE = 3×(−86.3) + 2×(−169.9) − 6×(−95.6) − 1×(−255.4) ≈ 230 ± 9 kcal/mol

Ga2S3 + Sc2Se3 = Ga2Se3 + Sc2S3
Formation energies (kcal/mol): Ga2S3 −100; Sc2Se3 −227; Ga2Se3 −86; Sc2S3 −255.
ΔE = 1×(−86) + 1×(−255) − 1×(−100) − 1×(−227) = −14 ± 7 kcal/mol

6 AgCl + Sr3N2 = 2 Ag3N + 3 SrCl2
Formation energies (kcal/mol): AgCl −30.5; Sr3N2 −68.3; Ag3N 76.2; SrCl2 −200.2.
ΔE = 2×(76.2) + 3×(−200.2) − 6×(−30.5) − 1×(−68.3) ≈ −197 ± 13 kcal/mol

3 Na2O + 2 NdCl3 = 6 NaCl + Nd2O3
Formation energies (kcal/mol): Na2O −98.9; NdCl3 −248.0; NaCl −98.7; Nd2O3 −431.8.
ΔE = 6×(−98.7) + 1×(−431.8) − 3×(−98.9) − 2×(−248.0) ≈ −231 ± 7 kcal/mol

2 Rb2S + HfI4 = 4 RbI + HfS2
Formation energies (kcal/mol): Rb2S −84; HfI4 −119; RbI −80; HfS2 −123.
ΔE = 4×(−80) + 1×(−123) − 2×(−84) − 1×(−119) = −156 ± 6 kcal/mol

Li2Te + MgCl2 = 2 LiCl + MgTe
Formation energies (kcal/mol): Li2Te −83; MgCl2 −154; LiCl −98; MgTe −50.
ΔE = 2×(−98) + 1×(−50) − 1×(−83) − 1×(−154) = −9 ± 4 kcal/mol

2 KCl + SrI2 = 2 KI + SrCl2
Formation energies (kcal/mol): KCl −104.4; SrI2 −135.7; KI −78.6; SrCl2 −200.2.
ΔE = 2×(−78.6) + 1×(−200.2) − 2×(−104.4) − 1×(−135.7) ≈ −13 ± 1.2 kcal/mol

3 CaTe + 2 GdBr3 ⟶ 3 CaBr2 + Gd2Te3   -21 ± 10 kcal/mol
2 GaI3 + Y2Te3 ⟶ Ga2Te3 + 2 YI3   -47 ± 9 kcal/mol
2 Na2Te + ZrCl4 ⟶ 4 NaCl + ZrTe2   -76 ± 8 kcal/mol
Na2O + 2 KF ⟶ 2 NaF + K2O   11 ± 3 kcal/mol
ScBr3 + NdCl3 ⟶ ScCl3 + NdBr3   -11 ± 1.3 kcal/mol
K3N + YI3 ⟶ 3 KI + YN   -218 ± 6 kcal/mol